Relaxed crystal structures (calculated, ±0.03 eV/atom)

### Cr3FeO6
Space group P1 (No. 1), 80 atoms in the conventional cell
Cell: a = 8.698 Å, b = 9.855 Å, c = 10.421 Å, α = 85.68 °, β = 83.47 °, γ = 87.99 °
Cr: neighbours 5 to 6 O at 1.74–2.35 Å, 0 to 1 Fe at 2.42–2.57 Å, 0 to 2 Cr at 2.48–2.55 Å
Fe: neighbours 4 to 5 O at 1.83–2.39 Å, 0 to 1 Cr at 2.42–2.57 Å
O: neighbours 0 to 2 Fe at 1.83–2.39 Å, 1 to 5 Cr at 1.74–2.35 Å
Volume 110.6 Å³ per formula unit, formation energy −1.841 eV/atom

### CrFe3O6
Space group P1 (No. 1), 80 atoms in the conventional cell
Cell: a = 9.087 Å, b = 10.108 Å, c = 10.126 Å, α = 98.44 °, β = 90.70 °, γ = 91.67 °
Cr: neighbours 4 to 6 O at 1.64–2.08 Å, 0 to 1 Fe at 2.60 Å
Fe: neighbours 4 to 6 O at 1.82–2.52 Å, 0 to 1 Cr at 2.60 Å
O: neighbours 0 to 2 Cr at 1.64–2.08 Å, 0 to 4 Fe at 1.82–2.52 Å
Volume 114.9 Å³ per formula unit, formation energy −1.651 eV/atom

### Cr7FeO12
Space group P1 (No. 1), 80 atoms in the conventional cell
Cell: a = 8.468 Å, b = 9.789 Å, c = 10.344 Å, α = 91.14 °, β = 105.18 °, γ = 93.70 °
Cr: neighbours 5 to 6 O at 1.74–2.42 Å, 0 to 1 Cr at 2.56–2.61 Å, 0 to 1 Fe at 2.57–2.64 Å
Fe: neighbours 5 to 6 O at 1.85–2.57 Å, 0 to 2 Cr at 2.57–2.64 Å
O: neighbours 2 to 5 Cr at 1.74–2.42 Å, 0 to 1 Fe at 1.85–2.57 Å
Volume 206.3 Å³ per formula unit, formation energy −1.967 eV/atom

### CrFeO3
Space group P1 (No. 1), 80 atoms in the conventional cell
Cell: a = 9.460 Å, b = 10.024 Å, c = 10.183 Å, α = 92.32 °, β = 92.13 °, γ = 96.48 °
Cr: neighbours 5 to 6 O at 1.76–2.31 Å, 0 to 1 Fe at 2.62 Å, 0 to 1 Cr at 2.56 Å
Fe: neighbours 4 to 6 O at 1.84–2.57 Å, 0 to 1 Cr at 2.62 Å, 0 to 1 Fe at 2.64 Å
O: neighbours 0 to 4 Fe at 1.84–2.57 Å, 0 to 4 Cr at 1.76–2.31 Å, 0 to 1 O at 1.48 Å
Volume 59.9 Å³ per formula unit, formation energy −1.647 eV/atom

### CrFe3O6
Space group P1 (No. 1), 80 atoms in the conventional cell
Cell: a = 9.709 Å, b = 9.952 Å, c = 10.379 Å, α = 98.65 °, β = 94.87 °, γ = 91.65 °
Cr: neighbours 4 to 6 O at 1.68–2.15 Å
Fe: neighbours 3 to 6 O at 1.79–2.32 Å
O: neighbours 0 to 2 Cr at 1.68–2.15 Å, 0 to 4 Fe at 1.79–2.32 Å, 0 to 1 O at 1.49 Å
Volume 123.4 Å³ per formula unit, formation energy −1.520 eV/atom

### CrFe2O5
Space group Cmc2_1 (No. 36), 32 atoms in the conventional cell
Cell: a = 3.678 Å, b = 9.774 Å, c = 9.739 Å
Cr ×4 at 0.5000 0.1794 0.7473; neighbours 6 O at 1.76–2.07 Å
Fe ×4 at 0.5000 0.1396 0.4325; neighbours 6 O at 1.89–2.22 Å
Fe ×4 at 0.5000 0.1406 0.0615; neighbours 6 O at 1.92–2.18 Å
O ×4 at 0.5000 0.3080 0.5848; neighbours 3 Fe at 1.92–2.22 Å, 1 Cr at 2.02 Å
O ×4 at 0.5000 0.3050 0.9184; neighbours 3 Fe at 1.92–2.13 Å, 1 Cr at 2.07 Å
O ×4 at 0.5000 0.0474 0.8837; neighbours 1 Cr at 1.85 Å, 2 Fe at 1.89–1.96 Å
O ×4 at 0.5000 0.0511 0.6209; neighbours 1 Cr at 1.76 Å, 2 Fe at 1.96–2.03 Å
O ×4 at 0.5000 0.2585 0.2509; neighbours 2 Cr at 1.94 Å, 2 Fe at 2.12–2.18 Å
Volume 87.5 Å³ per formula unit, formation energy −1.761 eV/atom

### Cr3Fe2O15
Space group P1 (No. 1), 80 atoms in the conventional cell
Cell: a = 5.447 Å, b = 14.328 Å, c = 15.220 Å, α = 110.02 °, β = 90.90 °, γ = 91.10 °
Cr: neighbours 4 O at 1.57–1.92 Å
Fe: neighbours 4 to 6 O at 1.57–2.10 Å
O: neighbours 0 to 2 Fe at 1.57–2.10 Å, 0 to 1 Cr at 1.57–1.92 Å, 0 to 1 O at 1.30–1.39 Å
Volume 278.9 Å³ per formula unit, formation energy −1.100 eV/atom

### Cr7FeO12
Space group P1 (No. 1), 80 atoms in the conventional cell
Cell: a = 8.906 Å, b = 9.362 Å, c = 10.261 Å, α = 94.95 °, β = 91.79 °, γ = 90.45 °
Cr: neighbours 5 to 6 O at 1.68–2.48 Å, 0 to 1 Cr at 2.46–2.57 Å, 0 to 1 Fe at 2.58–2.62 Å
Fe: neighbours 4 to 7 O at 1.86–2.59 Å, 0 to 2 Cr at 2.58–2.62 Å
O: neighbours 0 to 2 Fe at 1.86–2.59 Å, 2 to 5 Cr at 1.68–2.48 Å
Volume 213.0 Å³ per formula unit, formation energy −1.904 eV/atom